# Relaxed crystal structures (calculated, ±0.03 eV/atom)

### K2Pr4Cl9O2
Space group P2_1/m (No. 11), 34 atoms in the conventional cell
Cell: a = 8.200 Å, b = 11.236 Å, c = 9.389 Å, β = 104.02 °
K ×4 at 0.7619 0.4461 0.0501; neighbours 9 Cl at 2.97–3.74 Å
Pr ×2 at 0.6123 0.7500 0.3302; neighbours 2 O at 2.33 Å, 6 Cl at 2.87–3.02 Å
Pr ×4 at 0.7194 0.4545 0.5454; neighbours 2 O at 2.32–2.40 Å, 7 Cl at 2.90–3.24 Å
Pr ×2 at 0.3992 0.2500 0.2824; neighbours 2 O at 2.32 Å, 6 Cl at 2.84–3.05 Å
Cl ×4 at 0.1214 0.4076 0.1974; neighbours 2 Pr at 2.84–2.90 Å, 2 K at 2.97–3.18 Å
Cl ×4 at 0.0990 0.0972 0.6254; neighbours 3 Pr at 2.87–3.08 Å, 1 K at 3.43 Å
Cl ×2 at 0.7594 0.2500 0.3580; neighbours 3 Pr at 2.87–2.96 Å, 2 K at 3.64 Å
Cl ×4 at 0.5119 0.5003 0.2253; neighbours 2 K at 2.99–3.05 Å, 4 Pr at 3.02–3.24 Å
Cl ×2 at 0.4304 0.2500 0.9840; neighbours 2 Pr at 2.87 Å, 4 K at 3.44–3.74 Å
Cl ×2 at 0.7536 0.2500 0.7532; neighbours 3 Pr at 2.91–2.98 Å, 2 K at 3.54 Å
O ×4 at 0.4407 0.1270 0.4867; neighbours 4 Pr at 2.32–2.40 Å
Volume 419.7 Å³ per formula unit, formation energy −2.802 eV/atom

### K4Re2Cl10O
Space group I4/mmm (No. 139), 34 atoms in the conventional cell
Cell: a = 6.954 Å, c = 17.579 Å
K ×4 at 0.0000 0.5000 0.0000; neighbours 8 Cl at 3.15 Å, 2 O at 3.48 Å
K ×4 at 0.5000 0.0000 0.2500; neighbours 12 Cl at 3.46–3.48 Å
Re ×4 at 0.0000 0.0000 0.1062; neighbours 1 O at 1.87 Å, 5 Cl at 2.38 Å
Cl ×16 at 0.2584 0.7416 0.3881; neighbours 1 Re at 2.38 Å, 4 K at 3.15–3.46 Å
Cl ×4 at 0.0000 0.0000 0.2422; neighbours 1 Re at 2.39 Å, 4 K at 3.48 Å
O ×2 at 0.0000 0.0000 0.0000; neighbours 2 Re at 1.87 Å, 4 K at 3.48 Å
Volume 425.0 Å³ per formula unit, formation energy −1.591 eV/atom
Same arrangement of atoms: K4W2Cl10O, K4Ru2Cl10O

* * *

### KRe6Se5Cl7O3
Space group P1 (No. 1), 22 atoms in the conventional cell
Cell: a = 8.700 Å, b = 8.971 Å, c = 9.000 Å, α = 66.13 °, β = 64.40 °, γ = 63.13 °
K ×1 at 0.5084 0.4811 0.4818; neighbours 1 O at 2.89 Å, 6 Cl at 3.05–3.24 Å, 1 Se at 4.19 Å
Re ×1 at 0.7694 0.1118 0.9478; neighbours 1 O at 2.09 Å, 1 Cl at 2.38 Å, 3 Se at 2.51–2.55 Å, 4 Re at 2.53–2.74 Å
Re ×1 at 0.0926 0.9311 0.8166; neighbours 2 O at 2.08 Å, 1 Cl at 2.37 Å, 2 Se at 2.49–2.51 Å, 4 Re at 2.51–2.55 Å
Re ×1 at 0.9247 0.8091 0.1196; neighbours 1 O at 2.12 Å, 1 Cl at 2.35 Å, 4 Re at 2.52–2.62 Å, 3 Se at 2.53–2.58 Å
Re ×1 at 0.1900 0.8908 0.0631; neighbours 1 O at 2.02 Å, 2 Cl at 2.37–2.52 Å, 2 Se at 2.47–2.49 Å, 4 Re at 2.52–2.71 Å
Re ×1 at 0.8518 0.0729 0.2253; neighbours 1 O at 2.00 Å, 2 Cl at 2.37–2.56 Å, 2 Se at 2.45 Å, 4 Re at 2.62–2.75 Å
Re ×1 at 0.0334 0.1974 0.8914; neighbours 1 O at 2.05 Å, 2 Cl at 2.37–2.49 Å, 4 Re at 2.51–2.75 Å, 2 Se at 2.54 Å
Se ×1 at 0.3556 0.0134 0.7648; neighbours 3 Re at 2.49–2.54 Å
Se ×1 at 0.0232 0.7814 0.3626; neighbours 3 Re at 2.46–2.56 Å, 1 K at 4.19 Å
Se ×1 at 0.7130 0.4028 0.9803; neighbours 1 O at 1.79 Å, 2 Re at 2.54 Å
Se ×1 at 0.6008 0.9983 0.2530; neighbours 3 Re at 2.45–2.58 Å
Se ×1 at 0.8338 0.8448 0.8723; neighbours 3 Re at 2.49–2.53 Å
Cl ×1 at 0.4619 0.7414 0.1366; neighbours 1 Re at 2.37 Å, 1 K at 3.10 Å
Cl ×1 at 0.7482 0.1029 0.5061; neighbours 1 Re at 2.37 Å, 1 K at 3.05 Å
Cl ×1 at 0.1124 0.4481 0.7144; neighbours 1 Re at 2.37 Å, 1 K at 3.24 Å
Cl ×1 at 0.5105 0.2602 0.8513; neighbours 1 Re at 2.38 Å, 1 K at 3.11 Å
Cl ×1 at 0.2440 0.8404 0.5604; neighbours 1 Re at 2.37 Å, 1 K at 3.15 Å
Cl ×1 at 0.8863 0.5375 0.2616; neighbours 1 Re at 2.35 Å, 1 K at 3.17 Å
Cl ×1 at 0.1268 0.1625 0.1327; neighbours 3 Re at 2.49–2.56 Å
O ×1 at 0.9536 0.1866 0.7134; neighbours 3 Re at 2.05–2.09 Å
O ×1 at 0.2004 0.7042 0.9849; neighbours 3 Re at 2.02–2.12 Å
O ×1 at 0.7000 0.3223 0.2009; neighbours 1 Se at 1.79 Å, 1 Re at 2.00 Å, 1 K at 2.89 Å
Volume 545.6 Å³ per formula unit, formation energy -0.789 eV/atom

### K2RuCl5O
Space group Pnma (No. 62), 36 atoms in the conventional cell
Cell: a = 12.796 Å, b = 10.035 Å, c = 6.568 Å
K ×8 at 0.3591 0.9987 0.3157; neighbours 10 Cl at 3.20–3.43 Å
Ru ×4 at 0.3979 0.2500 0.8123; neighbours 1 O at 1.69 Å, 5 Cl at 2.33–2.46 Å
Cl ×4 at 0.4938 0.2500 0.5107; neighbours 1 Ru at 2.33 Å, 4 K at 3.31–3.33 Å
Cl ×4 at 0.2443 0.2500 0.5881; neighbours 1 Ru at 2.46 Å, 4 K at 3.20–3.42 Å
Cl ×4 at 0.2707 0.2500 0.0682; neighbours 1 Ru at 2.34 Å, 4 K at 3.21–3.43 Å
Cl ×8 at 0.3936 0.0143 0.8056; neighbours 1 Ru at 2.37 Å, 4 K at 3.24–3.38 Å
O ×4 at 0.4987 0.2500 0.9790; neighbours 1 Ru at 1.69 Å
Volume 210.8 Å³ per formula unit, formation energy -1.365 eV/atom